Relaxed crystal structure (calculated, ±3 kJ/mol per atom)

CoCu2Ti3P6O24
Space group P1 (No. 1), 36 atoms in the conventional cell
Cell: a = 8.287 Å, b = 8.292 Å, c = 8.525 Å, α = 118.50 °, β = 91.80 °, γ = 118.44 °
Ti ×1 at 0.1397 0.7113 0.8537
Ti ×1 at 0.3562 0.2934 0.6486
Ti ×1 at 0.6430 0.7060 0.3507
Co ×1 at 0.8624 0.2864 0.1434
Cu ×1 at 0.0002 0.0069 0.0050
Cu ×1 at 0.4993 0.0042 0.4994
P ×1 at 0.9516 0.2033 0.7454
P ×1 at 0.2558 0.5206 0.4655
P ×1 at 0.5537 0.7897 0.0369
P ×1 at 0.4453 0.2053 0.9636
P ×1 at 0.7488 0.4793 0.5358
P ×1 at 0.0496 0.7927 0.2479
O ×1 at 0.4980 0.5567 0.8870
O ×1 at 0.1075 0.1874 0.6602
O ×1 at 0.2447 0.0319 0.9536
O ×1 at 0.3465 0.4331 0.5359
O ×1 at 0.6029 0.1773 0.9984
O ×1 at 0.4120 0.1693 0.7683
O ×1 at 0.9080 0.6690 0.7304
O ×1 at 0.5874 0.3115 0.5700
O ×1 at 0.9950 0.4325 0.8137
O ×1 at 0.2475 0.9852 0.4118
O ×1 at 0.9581 0.1678 0.9029
O ×1 at 0.1900 0.6376 0.6241
O ×1 at 0.8066 0.3548 0.3863
O ×1 at 0.0495 0.8280 0.0848
O ×1 at 0.7524 0.0308 0.5849
O ×1 at 0.0271 0.5821 0.1890
O ×1 at 0.4151 0.7036 0.4462
O ×1 at 0.1012 0.3275 0.2779
O ×1 at 0.5678 0.8263 0.2316
O ×1 at 0.3831 0.8041 0.9859
O ×1 at 0.6777 0.5956 0.4837
O ×1 at 0.7467 0.9519 0.0390
O ×1 at 0.8815 0.8051 0.3146
O ×1 at 0.4883 0.4316 0.1234
Volume 426.5 Å³ per formula unit, formation energy -8528 kJ/mol

Relaxed crystal structures (±5 kJ/mol per atom)

### ZnMo6O16
Space group P1 (No. 1), 23 atoms in the conventional cell
Cell: a = 5.711 Å, b = 6.042 Å, c = 9.300 Å, α = 94.16 °, β = 90.32 °, γ = 118.18 °
Zn ×1 at 0.0764 0.9997 0.2856; neighbours 5 O at 1.95–2.34 Å
Mo ×1 at 0.4921 0.5120 0.0739; neighbours 6 O at 1.89–2.14 Å, 1 Mo at 2.56 Å
Mo ×1 at 0.7943 0.6487 0.5468; neighbours 6 O at 1.73–2.20 Å
Mo ×1 at 0.0302 0.4816 0.0907; neighbours 6 O at 1.72–2.39 Å, 1 Mo at 2.56 Å
Mo ×1 at 0.3034 0.1669 0.6090; neighbours 6 O at 1.76–2.17 Å, 1 Mo at 2.64 Å
Mo ×1 at 0.8510 0.1856 0.6062; neighbours 6 O at 1.73–2.30 Å, 1 Mo at 2.64 Å
Mo ×1 at 0.4810 0.0058 0.0114; neighbours 6 O at 1.71–2.51 Å
O ×1 at 0.6358 0.2934 0.4742; neighbours 3 Mo at 1.96–2.13 Å
O ×1 at 0.6864 0.3339 0.9557; neighbours 3 Mo at 1.88–2.14 Å
O ×1 at 0.9654 0.9601 0.6994; neighbours 3 Mo at 1.97–2.09 Å
O ×1 at 0.3731 0.7522 0.1752; neighbours 3 Mo at 1.97–2.12 Å
O ×1 at 0.1265 0.8263 0.4635; neighbours 2 Mo at 1.89–2.17 Å, 1 Zn at 2.11 Å
O ×1 at 0.6536 0.8370 0.9620; neighbours 2 Mo at 1.76–2.09 Å
O ×1 at 0.1986 0.3775 0.9390; neighbours 2 Mo at 1.89–1.94 Å
O ×1 at 0.1072 0.2374 0.4565; neighbours 2 Mo at 1.96–1.99 Å, 1 Zn at 2.01 Å
O ×1 at 0.6482 0.8068 0.4671; neighbours 2 Mo at 1.73–2.30 Å
O ×1 at 0.1656 0.8196 0.9390; neighbours 2 Mo at 1.71–2.39 Å
O ×1 at 0.3764 0.1949 0.1648; neighbours 2 Mo at 1.97–2.03 Å, 1 Zn at 1.97 Å
O ×1 at 0.5095 0.0343 0.7022; neighbours 2 Mo at 1.94–1.97 Å
O ×1 at 0.4875 0.4753 0.6912; neighbours 2 Mo at 1.76–2.11 Å
O ×1 at 0.9714 0.4869 0.6897; neighbours 2 Mo at 1.73–2.20 Å
O ×1 at 0.8556 0.6795 0.1737; neighbours 1 Zn at 1.95 Å, 2 Mo at 2.01 Å
O ×1 at 0.8775 0.2181 0.1852; neighbours 2 Mo at 1.72–2.51 Å, 1 Zn at 2.34 Å
Volume 281.8 Å³ per formula unit, formation energy −3879 kJ/mol

### Rb2ErAuCl6
Space group Fm-3m (No. 225), 40 atoms in the conventional cell
Cell: a = 10.536 Å
Rb ×8 at 0.7500 0.2500 0.2500; neighbours 12 Cl at 3.73 Å
Er ×4 at 0.0000 0.5000 0.5000; neighbours 6 Cl at 2.58 Å
Au ×4 at 0.5000 0.5000 0.5000; neighbours 6 Cl at 2.68 Å
Cl ×24 at 0.2452 0.0000 0.0000; neighbours 1 Er at 2.58 Å, 1 Au at 2.68 Å, 4 Rb at 3.73 Å
Volume 292.4 Å³ per formula unit, formation energy −1873 kJ/mol

### Y2AuHg
Space group Fm-3m (No. 225), 16 atoms in the conventional cell
Cell: a = 7.215 Å
Y ×8 at 0.2500 0.2500 0.7500; neighbours 4 Au at 3.12 Å, 4 Hg at 3.12 Å, 6 Y at 3.61 Å
Hg ×4 at 0.5000 0.5000 0.5000; neighbours 8 Y at 3.12 Å
Au ×4 at 0.0000 0.5000 0.5000; neighbours 8 Y at 3.12 Å
Volume 93.9 Å³ per formula unit, formation energy −289 kJ/mol

### NaLiSe
Space group Pnma (No. 62), 12 atoms in the conventional cell
Cell: a = 7.100 Å, b = 4.223 Å, c = 7.655 Å
Na ×4 at 0.9855 0.2500 0.6838; neighbours 6 Se at 2.90–3.65 Å
Li ×4 at 0.8567 0.2500 0.0719; neighbours 4 Se at 2.58–2.64 Å
Se ×4 at 0.2225 0.2500 0.1069; neighbours 4 Li at 2.58–2.64 Å, 6 Na at 2.90–3.65 Å
Volume 57.4 Å³ per formula unit, formation energy −398 kJ/mol